# Relaxed crystal structures (computed, ±1.2 kcal/mol per atom)

### Sc2CoGa8
Space group P4/mmm (No. 123), 11 atoms in the conventional cell
Cell: a = 4.089 Å, c = 10.663 Å
Sc ×2 at 0.0000 0.0000 0.3092; neighbours 12 Ga at 2.86–2.89 Å, 1 Co at 3.30 Å, 5 Sc at 4.07–4.09 Å
Ga ×4 at 0.0000 0.5000 0.1220; neighbours 2 Co at 2.42 Å, 7 Ga at 2.60–2.89 Å, 2 Sc at 2.86 Å
Ga ×2 at 0.5000 0.5000 0.3067; neighbours 8 Ga at 2.84–2.90 Å, 4 Sc at 2.89 Å
Ga ×2 at 0.0000 0.5000 0.5000; neighbours 4 Sc at 2.88 Å, 8 Ga at 2.89 Å
Co ×1 at 0.0000 0.0000 0.0000; neighbours 8 Ga at 2.42 Å, 2 Sc at 3.30 Å
Volume 178.3 Å³ per formula unit, formation energy -128 kcal/mol
Same arrangement of atoms: Sm2PdIn8, Lu2CoGa8, Tm2FeGa8, U2RuGa8

### CoSm3GaSe7
Space group P6_3 (No. 173), 24 atoms in the conventional cell
Cell: a = 10.105 Å, c = 6.336 Å
Sm ×6 at 0.1550 0.3743 0.3175; neighbours 8 Se at 2.89–3.81 Å
Ga ×2 at 0.6667 0.3333 0.3975; neighbours 4 Se at 2.36–2.39 Å
Co ×2 at 0.0000 0.0000 0.0089; neighbours 6 Se at 2.59–2.69 Å
Se ×6 at 0.4350 0.5195 0.0486; neighbours 1 Ga at 2.39 Å, 3 Sm at 2.91–3.14 Å
Se ×2 at 0.6667 0.3333 0.0247; neighbours 1 Ga at 2.36 Å, 3 Sm at 2.89 Å
Se ×6 at 0.8622 0.1023 0.2452; neighbours 2 Co at 2.59–2.69 Å, 4 Sm at 2.90–3.81 Å
Volume 280.1 Å³ per formula unit, formation energy -433 kcal/mol
Same arrangement of atoms: CoPr3AlS7, CoLa3InS7, NiSm3AlS7, CoTb3GaS7

### Ti8Co4Ga3Si
Space group R3m (No. 160), 48 atoms in the conventional cell
Cell: a = 4.306 Å, c = 42.128 Å
Ti ×3 at 0.6667 0.3333 0.5837; neighbours 4 Ti at 2.60–2.63 Å, 3 Si at 2.62 Å, 1 Ga at 2.63 Å, 6 Co at 3.00 Å
Ti ×3 at 0.0000 0.0000 0.5005; neighbours 4 Ga at 2.64 Å, 4 Ti at 2.64 Å, 6 Co at 3.05–3.08 Å
Ti ×3 at 0.3333 0.6667 0.6656; neighbours 1 Si at 2.61 Å, 4 Ti at 2.63–2.65 Å, 3 Ga at 2.65 Å, 6 Co at 3.05 Å
Ti ×3 at 0.3333 0.6667 0.4167; neighbours 4 Ga at 2.64 Å, 4 Ti at 2.64 Å, 6 Co at 3.05 Å
Ti ×3 at 0.6667 0.3333 0.6455; neighbours 4 Ti at 2.60–2.63 Å, 4 Co at 2.63–2.65 Å, 3 Ga at 3.04 Å, 3 Si at 3.05 Å
Ti ×3 at 0.0000 0.0000 0.5632; neighbours 4 Co at 2.55–2.62 Å, 4 Ti at 2.63 Å, 3 Si at 3.01 Å, 3 Ga at 3.05 Å
Ti ×3 at 0.6667 0.3333 0.3953; neighbours 4 Co at 2.63–2.67 Å, 4 Ti at 2.64 Å, 6 Ga at 3.04–3.06 Å
Ti ×3 at 0.3333 0.6667 0.4794; neighbours 4 Co at 2.64–2.71 Å, 4 Ti at 2.64 Å, 6 Ga at 3.04 Å
Ga ×3 at 0.3333 0.6667 0.3538; neighbours 4 Co at 2.64–2.68 Å, 10 Ti at 2.65–3.04 Å
Ga ×3 at 0.0000 0.0000 0.4377; neighbours 4 Co at 2.64–2.65 Å, 10 Ti at 2.64–3.06 Å
Ga ×3 at 0.6667 0.3333 0.5214; neighbours 10 Ti at 2.63–3.05 Å, 4 Co at 2.64 Å
Co ×3 at 0.0000 0.0000 0.3747; neighbours 10 Ti at 2.63–3.06 Å, 4 Ga at 2.64–2.65 Å
Co ×3 at 0.6667 0.3333 0.4586; neighbours 10 Ti at 2.64–3.05 Å, 4 Ga at 2.64 Å
Co ×3 at 0.3333 0.6667 0.5436; neighbours 1 Si at 2.52 Å, 10 Ti at 2.62–3.08 Å, 3 Ga at 2.66 Å
Co ×3 at 0.0000 0.0000 0.6236; neighbours 10 Ti at 2.55–3.05 Å, 3 Si at 2.63 Å, 1 Ga at 2.68 Å
Si ×3 at 0.3333 0.6667 0.6035; neighbours 4 Co at 2.52–2.63 Å, 10 Ti at 2.61–3.05 Å
Volume 225.4 Å³ per formula unit, formation energy -100 kcal/mol

### Ti8Co4GaSi3
Space group R3m (No. 160), 48 atoms in the conventional cell
Cell: a = 4.272 Å, c = 41.738 Å
Ti ×3 at 0.3333 0.6667 0.1668; neighbours 4 Si at 2.60 Å, 4 Ti at 2.60 Å, 6 Co at 3.00–3.02 Å
Ti ×3 at 0.6667 0.3333 0.0840; neighbours 4 Si at 2.60–2.62 Å, 4 Ti at 2.61 Å, 6 Co at 3.00 Å
Ti ×3 at 0.0000 0.0000 0.0003; neighbours 1 Si at 2.61 Å, 4 Ti at 2.62–2.65 Å, 3 Ga at 2.63 Å, 6 Co at 3.05–3.07 Å
Ti ×3 at 0.0000 0.0000 0.2490; neighbours 4 Ti at 2.59–2.62 Å, 3 Si at 2.60 Å, 1 Ga at 2.63 Å, 6 Co at 3.00 Å
Ti ×3 at 0.3333 0.6667 0.1044; neighbours 4 Co at 2.55–2.61 Å, 4 Ti at 2.60 Å, 6 Si at 3.01 Å
Ti ×3 at 0.6667 0.3333 0.0214; neighbours 4 Ti at 2.61 Å, 4 Co at 2.63–2.71 Å, 3 Si at 3.02 Å, 3 Ga at 3.04 Å
Ti ×3 at 0.6667 0.3333 0.2702; neighbours 4 Co at 2.60 Å, 4 Ti at 2.62–2.65 Å, 3 Si at 3.00 Å, 3 Ga at 3.02 Å
Ti ×3 at 0.0000 0.0000 0.1870; neighbours 4 Co at 2.58–2.61 Å, 4 Ti at 2.59–2.61 Å, 6 Si at 3.00–3.03 Å
Ga ×3 at 0.0000 0.0000 0.3120; neighbours 10 Ti at 2.63–3.04 Å, 4 Co at 2.63–2.70 Å
Co ×3 at 0.3333 0.6667 0.2898; neighbours 1 Si at 2.53 Å, 10 Ti at 2.60–3.07 Å, 3 Ga at 2.63 Å
Co ×3 at 0.6667 0.3333 0.2078; neighbours 4 Si at 2.57–2.62 Å, 10 Ti at 2.61–3.01 Å
Co ×3 at 0.0000 0.0000 0.1252; neighbours 10 Ti at 2.58–3.02 Å, 4 Si at 2.60–2.62 Å
Co ×3 at 0.3333 0.6667 0.0432; neighbours 10 Ti at 2.55–3.05 Å, 3 Si at 2.60 Å, 1 Ga at 2.70 Å
Si ×3 at 0.3333 0.6667 0.2291; neighbours 4 Co at 2.53–2.62 Å, 10 Ti at 2.60–3.03 Å
Si ×3 at 0.6667 0.3333 0.1463; neighbours 4 Co at 2.57–2.62 Å, 10 Ti at 2.60–3.02 Å
Si ×3 at 0.0000 0.0000 0.0630; neighbours 4 Co at 2.60 Å, 10 Ti at 2.61–3.02 Å
Volume 219.9 Å³ per formula unit, formation energy -104 kcal/mol

### Sm2Co2Ga
Space group Immm (No. 71), 10 atoms in the conventional cell
Cell: a = 4.101 Å, b = 5.442 Å, c = 8.463 Å
Sm ×4 at 0.5000 0.0000 0.7954; neighbours 6 Co at 2.92–2.95 Å, 4 Ga at 3.23 Å, 7 Sm at 3.46–4.10 Å
Ga ×2 at 0.0000 0.0000 0.5000; neighbours 4 Co at 2.54 Å, 8 Sm at 3.23 Å
Co ×4 at 0.0000 0.2242 0.0000; neighbours 2 Co at 2.44–3.00 Å, 2 Ga at 2.54 Å, 6 Sm at 2.92–2.95 Å
Volume 94.4 Å³ per formula unit, formation energy -44 kcal/mol

### Sm2Co15Ga2
Space group R-3m (No. 166), 57 atoms in the conventional cell
Cell: a = 8.384 Å, c = 12.250 Å
Sm ×6 at 0.6667 0.3333 0.9826; neighbours 18 Co at 2.93–3.31 Å, 1 Ga at 3.00 Å, 4 Sm at 3.66–4.86 Å
Ga ×6 at 0.6667 0.3333 0.2276; neighbours 12 Co at 2.53–2.75 Å, 1 Ga at 2.59 Å, 1 Sm at 3.00 Å
Co ×9 at 0.8333 0.1667 0.1667; neighbours 8 Co at 2.40–2.43 Å, 2 Ga at 2.53 Å, 2 Sm at 3.31 Å
Co ×18 at 0.2888 0.2888 0.0000; neighbours 8 Co at 2.40–2.57 Å, 2 Ga at 2.75 Å, 2 Sm at 3.01 Å
Co ×18 at 0.4999 0.5001 0.8483; neighbours 8 Co at 2.43–2.57 Å, 1 Ga at 2.59 Å, 3 Sm at 2.93–3.18 Å
Volume 248.6 Å³ per formula unit, formation energy -51 kcal/mol
Same arrangement of atoms: Ce2Co15Ga2, Pr2Co15Al2, Pr2Fe15Al2, Ce2Co15Al2


# Relaxed crystal structures (±0.05 eV/atom)

### Sm2CoGa8
Space group P4/mmm (No. 123), 11 atoms in the conventional cell
Cell: a = 4.232 Å, c = 11.077 Å
Sm ×2 at 0.5000 0.5000 0.6942; neighbours 12 Ga at 2.99–3.02 Å, 1 Co at 3.39 Å, 5 Sm at 4.23–4.30 Å
Ga ×4 at 0.0000 0.5000 0.8843; neighbours 2 Co at 2.47 Å, 7 Ga at 2.56–2.99 Å, 2 Sm at 2.99 Å
Ga ×2 at 0.0000 0.5000 0.5000; neighbours 8 Ga at 2.99–3.04 Å, 4 Sm at 3.02 Å
Ga ×2 at 0.0000 0.0000 0.6966; neighbours 8 Ga at 2.97–3.04 Å, 4 Sm at 2.99 Å
Co ×1 at 0.5000 0.5000 0.0000; neighbours 8 Ga at 2.47 Å, 2 Sm at 3.39 Å
Volume 198.4 Å³ per formula unit, formation energy -0.559 eV/atom
Same arrangement of atoms: Ho2CoGa8, U2RhIn8, Pr2PdIn8, Ce2PdIn8

---

### Sm2Co5Ga2
Space group R-3m (No. 166), 54 atoms in the conventional cell
Cell: a = 5.214 Å, c = 34.980 Å
Sm ×6 at 0.0000 0.0000 0.9510; neighbours 6 Ga at 3.02 Å, 12 Co at 3.12–3.38 Å, 2 Sm at 3.43–3.45 Å
Sm ×6 at 0.0000 0.0000 0.8525; neighbours 12 Co at 2.91–3.08 Å, 4 Sm at 3.30–3.45 Å
Ga ×6 at 0.0000 0.0000 0.7218; neighbours 6 Co at 2.45 Å, 3 Ga at 3.01 Å, 3 Sm at 3.02 Å
Ga ×6 at 0.6667 0.3333 0.9452; neighbours 6 Co at 2.44–2.46 Å, 3 Ga at 3.01 Å, 3 Sm at 3.02 Å
Co ×3 at 0.6667 0.3333 0.8333; neighbours 6 Co at 2.47 Å, 6 Sm at 3.08 Å
Co ×9 at 0.5000 0.0000 0.0000; neighbours 4 Ga at 2.44 Å, 4 Co at 2.61 Å, 4 Sm at 3.12 Å
Co ×18 at 0.9989 0.4994 0.8894; neighbours 2 Ga at 2.46 Å, 5 Co at 2.47–2.62 Å, 5 Sm at 2.91–3.38 Å
Volume 137.3 Å³ per formula unit, formation energy -0.323 eV/atom

---

### Sm4Co3Ga16
Space group P4/mmm (No. 123), 23 atoms in the conventional cell
Cell: a = 6.022 Å, c = 11.065 Å
Sm ×4 at 0.0000 0.5000 0.8064; neighbours 12 Ga at 3.00–3.03 Å, 3 Co at 3.39–3.70 Å, 5 Sm at 4.26–4.28 Å
Ga ×2 at 0.5000 0.5000 0.7804; neighbours 1 Co at 2.43 Å, 4 Ga at 2.81 Å, 4 Sm at 3.02 Å
Ga ×4 at 0.7808 0.7808 0.0000; neighbours 1 Co at 2.39 Å, 4 Ga at 2.64–2.87 Å, 4 Sm at 3.03 Å
Ga ×2 at 0.0000 0.0000 0.8031; neighbours 8 Ga at 2.87–2.98 Å, 4 Sm at 3.01 Å
Ga ×8 at 0.2502 0.2502 0.6151; neighbours 2 Co at 2.48 Å, 7 Ga at 2.55–3.01 Å, 2 Sm at 3.00 Å
Co ×2 at 0.5000 0.0000 0.5000; neighbours 8 Ga at 2.48 Å, 2 Sm at 3.39 Å
Co ×1 at 0.5000 0.5000 0.0000; neighbours 6 Ga at 2.39–2.43 Å, 8 Sm at 3.70 Å
Volume 401.3 Å³ per formula unit, formation energy -0.597 eV/atom
Same arrangement of atoms: Gd4Co3Ga16, Y4Co3Ga16

---

### SmCoGa4
Space group Cmcm (No. 63), 24 atoms in the conventional cell
Cell: a = 4.080 Å, b = 15.548 Å, c = 6.447 Å
Sm ×4 at 0.5000 0.6169 0.7500; neighbours 13 Ga at 2.98–3.29 Å, 4 Co at 3.21–3.63 Å, 4 Sm at 4.08–4.86 Å
Ga ×8 at 0.5000 0.8116 0.9490; neighbours 3 Co at 2.37–2.47 Å, 6 Ga at 2.57–2.99 Å, 3 Sm at 3.03–3.29 Å
Ga ×4 at 0.5000 0.5750 0.2500; neighbours 1 Co at 2.31 Å, 8 Ga at 2.85–2.99 Å, 3 Sm at 2.98–3.29 Å
Ga ×4 at 0.5000 0.0000 0.5000; neighbours 6 Ga at 2.85–2.95 Å, 4 Sm at 3.17 Å
Co ×4 at 0.5000 0.7238 0.2500; neighbours 7 Ga at 2.31–2.47 Å, 4 Sm at 3.21–3.63 Å
Volume 102.2 Å³ per formula unit, formation energy -0.577 eV/atom